# Mixtures of solids and their lowest-energy products at 0 K (computed, from a machine-learned potential)

2 Tl2S + P2S5 ⟶ Tl3PS4 + TlPS3
Formation energies (eV): Tl2S -0.87; P2S5 -1.40; Tl3PS4 -3.49; TlPS3 -1.87.
ΔE = 1×(-3.49) + 1×(-1.87) − 2×(-0.87) − 1×(-1.40) = -2.22 ± 0.3 eV

27 NiSe + 27 Pd ⟶ 9 Ni3Se2 + 5 Pd4Se + Pd7Se4
Formation energies (eV): NiSe -0.8121; Pd 0.0000; Ni3Se2 -1.8916; Pd4Se -0.9767; Pd7Se4 -3.3681.
ΔE = 9×(-1.8916) + 5×(-0.9767) + 1×(-3.3681) − 27×(-0.8121) − 27×(0.0000) ≈ -3.35 ± 1.5 eV

Li2O + Ru: no products of lower energy found

Si3N4 + GaN: no products of lower energy found

Sr3N2 + 2 Ac ⟶ 3 Sr + 2 AcN
Formation energies (eV): Sr3N2 -2.96; Ac 0.00; Sr 0.00; AcN -2.33.
ΔE = 3×(0.00) + 2×(-2.33) − 1×(-2.96) − 2×(0.00) = -1.70 ± 0.6 eV

RuO2 + HgO: no products of lower energy found

ThSe2 + Os: no products of lower energy found

LaI3 + YI3: no products of lower energy found

LiCl + Cu: no products of lower energy found

SmBr3 + GdBr3: no products of lower energy found

* * *

ThBr4 + Fe: no products of lower energy found
Tm2O3 + 2 Y = 2 Tm + Y2O3   -23 ± 13 kJ/mol
AgBr + HgBr2: no products of lower energy found

* * *

11 PCl3 + 16 W -> 4 WP2 + 3 W4PCl11   -292 ± 18 kcal/mol
AcCl3 + Ti: no products of lower energy found
P2Se5 + FeSe -> 2 Se + FeSe2 + 2 PSe   -18 ± 8 kcal/mol
MoCl4 + TbCl3: no products of lower energy found
V2O5 + ThO2 -> ThV2O7   -1 ± 4 kcal/mol
Er2Se3 + Bi: no products of lower energy found
MgS + Pd: no products of lower energy found
GeCl4 + Hg: no products of lower energy found
PmCl3 + Nb: no products of lower energy found
3 Nb2O5 + Li2O -> 2 LiNb3O8   -45 ± 9 kcal/mol

* * *

PtO2 + Pm2O3: no products of lower energy found

As2O5 + 5 Zn ⟶ 2 As + 5 ZnO
Formation energies (kcal/mol): As2O5 -218.1; Zn 0.0; As 0.0; ZnO -84.2.
ΔE = 2×(0.0) + 5×(-84.2) − 1×(-218.1) − 5×(0.0) ≈ -203 ± 5 kcal/mol

GaCl3 + HCl: no products of lower energy found

3 TcCl4 + 3 Mo ⟶ 2 Tc + 3 MoCl3 + TcCl3
Formation energies (kcal/mol): TcCl4 -93.0; Mo 0.0; Tc 0.0; MoCl3 -99.2; TcCl3 -74.3.
ΔE = 2×(0.0) + 3×(-99.2) + 1×(-74.3) − 3×(-93.0) − 3×(0.0) ≈ -93 ± 8 kcal/mol

YCl3 + CdCl2: no products of lower energy found

BiBr3 + ThBr4: no products of lower energy found

* * *

2 HgO + Sn → 2 Hg + SnO2
Formation energies (kJ/mol): HgO -89.7; Sn 0.0; Hg 0.0; SnO2 -578.4.
ΔE = 2×(0.0) + 1×(-578.4) − 2×(-89.7) − 1×(0.0) ≈ -399 ± 10 kJ/mol

NdN + Be3N2: no products of lower energy found

PbI2 + ScI3: no products of lower energy found

PdTe + CdTe: no products of lower energy found

3 RuF3 + 2 UF6 → 3 RuF4 + U2F9
Formation energies (kJ/mol): RuF3 -636.3; UF6 -2234.8; RuF4 -794.1; U2F9 -4044.5.
ΔE = 3×(-794.1) + 1×(-4044.5) − 3×(-636.3) − 2×(-2234.8) ≈ -48 ± 18 kJ/mol

TcF4 + ZrF4: no products of lower energy found

* * *

Ac2S3 + Yb2S3: no products of lower energy found

SrCl2 + PCl5: no products of lower energy found